Relaxed crystal structure (calculated, ±5 kJ/mol per atom)

### CeP5
Space group P2_1/m (No. 11), 12 atoms in the conventional cell
Cell: a = 4.926 Å, b = 9.604 Å, c = 5.492 Å, β = 103.82 °
Ce ×2 at 0.0273 0.2500 0.3631; neighbours 9 P at 3.01–3.86 Å, 4 Ce at 4.93–5.06 Å
P ×2 at 0.2904 0.2500 0.9169; neighbours 2 P at 2.21 Å, 3 Ce at 3.01–3.86 Å
P ×4 at 0.3796 0.9104 0.0403; neighbours 3 P at 2.16–2.21 Å, 1 Ce at 3.03 Å
P ×4 at 0.2910 0.9637 0.3963; neighbours 2 P at 2.16–2.21 Å, 2 Ce at 3.03–3.07 Å
Volume 126.1 Å³ per formula unit, formation energy -372 kJ/mol

* * *

Relaxed crystal structures (±0.05 eV/atom)

### AgCrTiS4
Space group Cmcm (No. 63), 28 atoms in the conventional cell
Cell: a = 7.017 Å, b = 10.820 Å, c = 7.198 Å
Ti ×4 at 0.0000 0.0000 0.0000; neighbours 6 S at 2.40–2.45 Å
Cr ×4 at 0.0000 0.6450 0.2500; neighbours 4 S at 2.17–2.31 Å
Ag ×4 at 0.5000 0.8554 0.2500; neighbours 4 S at 2.46–2.55 Å
S ×8 at 0.2643 0.5177 0.2500; neighbours 1 Cr at 2.31 Å, 2 Ti at 2.45 Å, 1 Ag at 2.55 Å
S ×8 at 0.5000 0.7210 0.5252; neighbours 1 Cr at 2.17 Å, 1 Ti at 2.40 Å, 1 Ag at 2.46 Å
Volume 136.6 Å³ per formula unit, formation energy -0.704 eV/atom

### BiH54Si6C18N4Cl
Space group C2/c (No. 15), 672 atoms in the conventional cell
Cell: a = 16.692 Å, b = 8.800 Å, c = 44.696 Å, β = 91.57 °
Volume 820.3 Å³ per formula unit, formation energy -0.211 eV/atom

### GdCuPb
Space group P6_3mc (No. 186), 6 atoms in the conventional cell
Cell: a = 4.560 Å, c = 7.344 Å
Gd ×2 at 0.0000 0.0000 0.4856; neighbours 6 Cu at 2.96–3.50 Å, 6 Pb at 3.12–3.30 Å, 8 Gd at 3.67–4.56 Å
Cu ×2 at 0.3333 0.6667 0.3005; neighbours 4 Pb at 2.71–3.04 Å, 6 Gd at 2.96–3.50 Å
Pb ×2 at 0.3333 0.6667 0.7139; neighbours 4 Cu at 2.71–3.04 Å, 6 Gd at 3.12–3.30 Å
Volume 66.1 Å³ per formula unit, formation energy -0.581 eV/atom
Same arrangement of atoms: TmCuPb, HoAuSn, PrZnIn, SmAgPb